Crystal structures (computed, from a machine-learned potential, ±5 kJ/mol per atom)

### LiSnPO4
Space group Pnma (No. 62), 28 atoms in the conventional cell
Cell: a = 14.038 Å, b = 5.287 Å, c = 4.855 Å
Li ×4 at 0.2400 0.2500 0.8908
Sn ×4 at 0.0829 0.7500 0.7994
P ×4 at 0.6242 0.2500 0.0687
O ×4 at 0.3667 0.7500 0.6235
O ×8 at 0.1732 0.0150 0.5647
O ×4 at 0.5191 0.2500 0.9756
Volume 90.1 Å³ per formula unit, formation energy -1553 kJ/mol

### CrO3
Space group Ama2 (No. 40), 16 atoms in the conventional cell
Cell: a = 5.745 Å, b = 8.483 Å, c = 4.700 Å
Cr ×4 at 0.7500 0.0983 0.4911
O ×4 at 0.2500 0.3916 0.3263
O ×4 at 0.2500 0.2276 0.8708
O ×4 at 0.0000 0.5000 0.8708
Volume 57.3 Å³ per formula unit, formation energy -587 kJ/mol

### Na6Mn2B4PO16
Space group Fdd2 (No. 43), 232 atoms in the conventional cell
Cell: a = 13.666 Å, b = 13.686 Å, c = 13.760 Å
Na ×8 at 0.0000 0.0000 0.7767
Na ×16 at 0.7186 0.0044 0.5007
Na ×16 at 0.9966 0.2815 0.5013
Na ×8 at 0.5000 0.0000 0.7196
Mn ×16 at 0.1250 0.1253 0.6238
B ×16 at 0.9140 0.0856 0.5842
B ×16 at 0.1643 0.3360 0.6641
P ×8 at 0.2500 0.7500 0.7608
O ×16 at 0.9896 0.1051 0.6469
O ×16 at 0.8512 0.0098 0.6039
O ×16 at 0.8945 0.1481 0.5086
O ×16 at 0.3151 0.6844 0.8205
O ×16 at 0.3087 0.8080 0.6824
O ×16 at 0.2394 0.3553 0.6004
O ×16 at 0.1011 0.2604 0.6451
O ×16 at 0.1464 0.3988 0.7398
Volume 321.7 Å³ per formula unit, formation energy -6370 kJ/mol

### KMn6P7O24
Space group P2_1/m (No. 11), 76 atoms in the conventional cell
Cell: a = 5.339 Å, b = 26.552 Å, c = 6.564 Å, β = 107.19 °
K ×2 at 0.2158 0.7500 0.6244
Mn ×4 at 0.3166 0.0442 0.3143
Mn ×4 at 0.7094 0.0982 0.0863
Mn ×4 at 0.3837 0.1834 0.7214
P ×4 at 0.2514 0.1680 0.1921
P ×2 at 0.0378 0.7500 0.0931
P ×4 at 0.2107 0.0241 0.7950
P ×4 at 0.8183 0.1096 0.6160
O ×4 at 0.1125 0.1189 0.2034
O ×4 at 0.4392 0.1661 0.0571
O ×4 at 0.3663 0.1946 0.4000
O ×4 at 0.0042 0.2033 0.0600
O ×2 at 0.8434 0.7500 0.2182
O ×4 at 0.3715 0.0481 0.0020
O ×2 at 0.3227 0.7500 0.2180
O ×4 at 0.0892 0.9740 0.8261
O ×4 at 0.3623 0.0209 0.6326
O ×4 at 0.0158 0.3507 0.6145
O ×4 at 0.6567 0.3777 0.7664
O ×4 at 0.6422 0.4040 0.3952
O ×4 at 0.9563 0.4424 0.7040
Volume 444.4 Å³ per formula unit, formation energy -9315 kJ/mol

### LiH4CN3
Space group P2_1/c (No. 14), 36 atoms in the conventional cell
Cell: a = 7.176 Å, b = 4.498 Å, c = 9.011 Å, β = 102.97 °
Li ×4 at 0.8505 0.3818 0.5194
H ×4 at 0.6852 0.8719 0.5078
H ×4 at 0.5638 0.1273 0.3846
H ×4 at 0.5795 0.1092 0.1532
H ×4 at 0.9106 0.5666 0.2505
C ×4 at 0.7518 0.8719 0.3018
N ×4 at 0.6892 0.0156 0.4203
N ×4 at 0.6832 0.9531 0.1580
N ×4 at 0.8819 0.6609 0.3457
Volume 70.8 Å³ per formula unit, formation energy -305 kJ/mol

### MgLu6WO12
Space group P1 (No. 1), 20 atoms in the conventional cell
Cell: a = 6.255 Å, b = 6.485 Å, c = 6.504 Å, α = 100.80 °, β = 98.10 °, γ = 99.08 °
Lu ×1 at 0.6969 0.8775 0.3642
Lu ×1 at 0.1337 0.6053 0.3023
Lu ×1 at 0.3892 0.6605 0.8508
Lu ×1 at 0.5980 0.3441 0.1729
Lu ×1 at 0.8591 0.4252 0.6750
Lu ×1 at 0.2645 0.1323 0.5910
Mg ×1 at 0.6423 0.0615 0.8100
W ×1 at 0.0297 0.0015 0.0107
O ×1 at 0.0609 0.9331 0.3085
O ×1 at 0.7006 0.8874 0.0175
O ×1 at 0.4344 0.8415 0.5912
O ×1 at 0.0574 0.6852 0.9294
O ×1 at 0.4302 0.6052 0.1765
O ×1 at 0.8158 0.5923 0.4238
O ×1 at 0.1820 0.4356 0.5710
O ×1 at 0.5706 0.3718 0.8266
O ×1 at 0.9362 0.2862 0.1034
O ×1 at 0.5759 0.1815 0.4241
O ×1 at 0.3258 0.0761 0.9458
O ×1 at 0.9218 0.0796 0.6968
Volume 251.9 Å³ per formula unit, formation energy -6631 kJ/mol